# Relaxed crystal structure (calculated, from a machine-learned potential, ±0.03 eV per atom)

### SnO
Space group P1 (No. 1), 80 atoms in the conventional cell
Cell: a = 10.976 Å, b = 12.258 Å, c = 12.402 Å, α = 89.00 °, β = 87.78 °, γ = 81.18 °
Sn: neighbours 2 to 6 O at 1.97–2.82 Å
O: neighbours 2 to 4 Sn at 1.97–2.82 Å
Volume 41.2 Å³ per formula unit, formation energy -2.54 eV per formula unit

* * *

# Relaxed crystal structure (±0.7 kcal/mol per atom)

### SnO2
Space group P2/m (No. 10), 24 atoms in the conventional cell
Cell: a = 4.730 Å, b = 3.181 Å, c = 19.692 Å, β = 92.48 °
Sn ×1; neighbours 6 O at 2.08 Å
Sn ×2; neighbours 6 O at 2.07–2.10 Å
Sn ×2; neighbours 6 O at 2.02–2.06 Å
Sn ×2; neighbours 6 O at 2.03–2.08 Å
Sn ×1; neighbours 6 O at 2.04 Å
O ×2; neighbours 3 Sn at 2.08 Å
O ×2; neighbours 3 Sn at 2.08 Å
O ×2; neighbours 3 Sn at 2.07 Å
O ×2; neighbours 3 Sn at 2.02–2.06 Å
O ×2; neighbours 3 Sn at 2.07–2.10 Å
O ×2; neighbours 3 Sn at 2.04 Å
O ×2; neighbours 3 Sn at 2.03–2.06 Å
O ×2; neighbours 3 Sn at 2.05 Å
Volume 37.0 Å³ per formula unit, formation energy -130 kcal/mol